# Crystal structure (calculated, ±0.03 eV/atom)

RbBa2Ni2F9
Space group R3m (No. 160), 42 atoms in the conventional cell
Cell: a = 5.756 Å, c = 20.770 Å
Rb ×3 at 0.0000 0.0000 0.7864; neighbours 12 F at 2.82–3.04 Å
Ba ×3 at 0.3333 0.6667 0.6678; neighbours 12 F at 2.70–2.88 Å
Ba ×3 at 0.3333 0.6667 0.8736; neighbours 12 F at 2.66–3.06 Å
Ni ×3 at 0.6667 0.3333 0.9436; neighbours 6 F at 1.94–2.05 Å
Ni ×3 at 0.6667 0.3333 0.7266; neighbours 6 F at 1.95–2.06 Å
F ×9 at 0.8354 0.6708 0.8967; neighbours 1 Ni at 1.94 Å, 3 Ba at 2.72–2.92 Å, 1 Rb at 2.82 Å
F ×9 at 0.4958 0.9917 0.7721; neighbours 1 Ni at 1.95 Å, 2 Ba at 2.66–2.70 Å, 2 Rb at 2.89 Å
F ×9 at 0.0085 0.5042 0.9985; neighbours 2 Ni at 2.05 Å, 3 Ba at 2.88–3.06 Å, 1 Rb at 3.04 Å
Volume 198.7 Å³ per formula unit, formation energy -3.226 eV/atom
Same arrangement of atoms: KBa2Ni2F9, CsBa2Zn2F9, CsBa2Ni2F9, CsBa2Co2F9